NaBaCeBiO6 polymorphs (calculated, ±1.5 kcal/mol)

A) F-43m, 154.8 Å³ per formula unit, relative energy 4.8 kcal/mol
   Ba: 12 O at 3.01 Å
   Na: 12 O at 3.01 Å
   Ce: 6 O at 2.19 Å
   Bi: 6 O at 2.07 Å
   O: 1 Bi at 2.07 Å, 1 Ce at 2.19 Å, 2 Ba at 3.01 Å, 2 Na at 3.01 Å
B) Pnnn, 151.1 Å³ per formula unit, relative energy 0.0 kcal/mol
   Ba: 12 O at 2.70–3.40 Å
   Na: 4 O at 2.59 Å
   Ce: 6 O at 2.20–2.22 Å
   Bi: 6 O at 2.08 Å
   O: 1 Bi at 2.08 Å, 1 Ce at 2.20–2.22 Å, 2 Ba at 2.70–3.40 Å, 0 to 1 Na at 2.59 Å

---

NaBaCeSbO6 polymorphs (±7 meV/atom)

1) F-43m, 145.6 Å³ per formula unit, energy above the lowest 5 meV/atom; a = 8.351 Å
   Ba: 12 O at 2.95 Å
   Na: 12 O at 2.95 Å
   Ce: 6 O at 2.20 Å
   Sb: 6 O at 1.98 Å
   O: 1 Sb at 1.98 Å, 1 Ce at 2.20 Å, 2 Na at 2.95 Å, 2 Ba at 2.95 Å
2) Pnnn, 143.9 Å³ per formula unit, energy above the lowest 0 meV/atom; a = 8.312 Å, b = 8.318 Å, c = 8.325 Å
   Ba: 12 O at 2.74–3.14 Å
   Na: 4 to 8 O at 2.61–2.89 Å
   Ce: 6 O at 2.20–2.22 Å
   Sb: 6 O at 1.98 Å
   O: 1 Sb at 1.98 Å, 1 Ce at 2.20–2.22 Å, 2 Ba at 2.74–3.14 Å, 1 Na at 2.61–2.89 Å

---

NaBaCeWO6 polymorphs (±1.5 kcal/mol)

A) F-43m, 151.7 Å³ per formula unit, relative energy 6.9 kcal/mol; a = 8.465 Å
   Ba: 12 O at 3.00 Å
   Na: 12 O at 3.00 Å
   Ce: 6 O at 2.32 Å
   W: 6 O at 1.92 Å
   O: 1 W at 1.92 Å, 1 Ce at 2.32 Å, 2 Ba at 3.00 Å, 2 Na at 3.00 Å
B) Pnnn, 146.7 Å³ per formula unit, relative energy 0.0 kcal/mol; a = 8.324 Å, b = 8.395 Å, c = 8.396 Å
   Ba: 12 O at 2.66–3.45 Å
   Na: 4 O at 2.51–2.54 Å
   Ce: 6 O at 2.32–2.37 Å
   W: 6 O at 1.92 Å
   O: 1 W at 1.92 Å, 1 Ce at 2.32–2.37 Å, 0 to 1 Na at 2.51–2.54 Å, 2 Ba at 2.66–3.45 Å

---

NaBaGdWO6 polymorphs (±6 kJ/mol)

A) F-43m, 144.5 Å³ per formula unit, energy above the lowest 12.5 kJ/mol
   Ba: 12 O at 2.95 Å
   Na: 12 O at 2.95 Å
   Gd: 6 O at 2.25 Å
   W: 6 O at 1.92 Å
   O: 1 W at 1.92 Å, 1 Gd at 2.25 Å, 2 Na at 2.95 Å, 2 Ba at 2.95 Å

B) Pnnn, 141.5 Å³ per formula unit, energy above the lowest 0.0 kJ/mol
   Ba: 12 O at 2.68–3.29 Å
   Na: 4 to 8 O at 2.56–3.00 Å
   Gd: 6 O at 2.25–2.28 Å
   W: 6 O at 1.92 Å
   O: 1 W at 1.92 Å, 1 Gd at 2.25–2.28 Å, 1 Na at 2.56–3.00 Å, 2 Ba at 2.68–3.29 Å